Relaxed crystal structures (computed, machine-learned potential, ±5 kJ/mol per atom)

### CrN2
Space group P1 (No. 1), 72 atoms in the conventional cell
Cell: a = 9.026 Å, b = 9.642 Å, c = 14.888 Å, α = 87.13 °, β = 88.35 °, γ = 62.47 °
Cr: neighbours 4 to 5 N at 1.65–2.55 Å, 0 to 1 Cr at 2.53–2.60 Å
N: neighbours 2 to 3 Cr at 1.65–2.55 Å, 0 to 1 N at 1.22–1.35 Å
Volume 47.8 Å³ per formula unit, formation energy 111 kJ/mol

### CrN2
Space group Imm2 (No. 44), 6 atoms in the conventional cell
Cell: a = 2.955 Å, b = 4.208 Å, c = 4.892 Å
Cr ×2 at 0.0000 0.5000 0.8490; neighbours 6 N at 1.95 Å
N ×4 at 0.0000 0.1615 0.5755; neighbours 1 N at 1.36 Å, 3 Cr at 1.95 Å
Volume 30.4 Å³ per formula unit, formation energy 60 kJ/mol

### Cr3N4
Space group Pnma (No. 62), 28 atoms in the conventional cell
Cell: a = 10.075 Å, b = 5.876 Å, c = 4.773 Å
Cr ×4 at 0.0000 0.5000 0.0000; neighbours 6 N at 2.01–2.06 Å
Cr ×4 at 0.7331 0.7500 0.0067; neighbours 6 N at 2.05–2.11 Å
Cr ×4 at 0.9076 0.7500 0.5810; neighbours 4 N at 1.73–1.77 Å
N ×4 at 0.9102 0.7500 0.2177; neighbours 4 Cr at 1.73–2.05 Å
N ×4 at 0.5665 0.7500 0.7618; neighbours 4 Cr at 1.77–2.05 Å
N ×8 at 0.8337 0.5162 0.7484; neighbours 4 Cr at 1.75–2.11 Å
Volume 70.6 Å³ per formula unit, formation energy -172 kJ/mol

### Cr3N4
Space group I-43d (No. 220), 28 atoms in the conventional cell
Cell: a = 6.813 Å
Cr ×12 at 0.3750 0.0000 0.2500; neighbours 4 N at 1.84 Å
N ×16 at 0.7800 0.7200 0.2800; neighbours 3 Cr at 1.84 Å
Volume 79.1 Å³ per formula unit, formation energy -29 kJ/mol
Same arrangement of atoms: Si3N4

---

Relaxed crystal structures (±0.05 eV per atom)

Cr3N2
Space group R-3c (No. 167), 30 atoms in the conventional cell
Cell: a = 4.788 Å, c = 14.103 Å
Cr ×18 at 0.3435 0.3333 0.0833; neighbours 4 N at 1.93–2.02 Å
N ×12 at 0.3333 0.6667 0.0088; neighbours 6 Cr at 1.93–2.02 Å
Volume 46.7 Å³ per formula unit, formation energy -2.09 eV per formula unit
Same arrangement of atoms: Ti3O2, Zr3N2, Pa2S3, Yb3N2

CrN2
Space group Iba2 (No. 45), 12 atoms in the conventional cell
Cell: a = 4.474 Å, b = 7.591 Å, c = 5.054 Å
Cr ×4 at 0.0000 0.0000 0.2328; neighbours 4 N at 1.67–1.86 Å, 2 Cr at 2.53 Å
N ×8 at 0.1966 0.1132 0.5090; neighbours 2 Cr at 1.67–1.86 Å
Volume 42.9 Å³ per formula unit, formation energy 2.11 eV per formula unit

CrN2
Space group Cc (No. 9), 24 atoms in the conventional cell
Cell: a = 10.360 Å, b = 7.671 Å, c = 5.226 Å, β = 104.97 °
Cr ×4 at 0.8791 0.0153 0.0527; neighbours 5 N at 1.76–2.07 Å
Cr ×4 at 0.6602 0.4033 0.9617; neighbours 4 N at 1.67–1.94 Å
N ×4 at 0.7842 0.1286 0.6942; neighbours 1 N at 1.22 Å, 2 Cr at 1.76–2.07 Å
N ×4 at 0.7134 0.5752 0.8199; neighbours 2 Cr at 1.67–1.82 Å
N ×4 at 0.4732 0.6139 0.3485; neighbours 3 Cr at 1.77–1.90 Å
N ×4 at 0.7398 0.1925 0.8676; neighbours 1 N at 1.22 Å, 2 Cr at 1.94–2.04 Å
Volume 50.1 Å³ per formula unit, formation energy 1.05 eV per formula unit